Relaxed crystal structures (calculated, ±3 kJ/mol per atom)

### Li6MnFe5B6O18
Space group P1 (No. 1), 72 atoms in the conventional cell
Cell: a = 8.071 Å, b = 8.080 Å, c = 12.355 Å, α = 90.01 °, β = 90.08 °, γ = 119.96 °
Li: neighbours 4 O at 1.92–1.97 Å
Mn: neighbours 5 O at 2.06–2.15 Å
Fe: neighbours 5 O at 2.00–2.13 Å
B: neighbours 3 O at 1.37 Å
O: neighbours 1 B at 1.37 Å, 1 to 2 Li at 1.92–1.97 Å, 0 to 2 Fe at 2.00–2.13 Å, 0 to 1 Mn at 2.06–2.15 Å
Volume 349.0 Å³ per formula unit, formation energy −7931 kJ/mol

---

### Li2MnFeB2O6
Space group P-1 (No. 2), 24 atoms in the conventional cell
Cell: a = 5.089 Å, b = 5.860 Å, c = 9.007 Å, α = 75.90 °, β = 89.65 °, γ = 66.30 °
Li ×2 at 0.7393 0.6842 0.8088; neighbours 4 O at 1.88–2.02 Å
Li ×2 at 0.2495 0.6712 0.3139; neighbours 4 O at 1.90–2.01 Å
Mn ×2 at 0.2842 0.2417 0.8741; neighbours 5 O at 2.04–2.31 Å
Fe ×2 at 0.2048 0.7636 0.6253; neighbours 5 O at 1.99–2.31 Å
B ×2 at 0.2279 0.7403 0.9598; neighbours 3 O at 1.37–1.39 Å
B ×2 at 0.7249 0.7412 0.4623; neighbours 3 O at 1.37–1.40 Å
O ×2 at 0.4441 0.8272 0.9315; neighbours 1 B at 1.39 Å, 1 Li at 1.90 Å, 2 Mn at 2.09–2.15 Å
O ×2 at 0.9473 0.8239 0.4349; neighbours 1 B at 1.40 Å, 1 Li at 1.92 Å, 2 Fe at 2.04–2.14 Å
O ×2 at 0.6285 0.7116 0.6047; neighbours 1 B at 1.37 Å, 2 Li at 1.88–2.01 Å, 1 Fe at 2.07 Å
O ×2 at 0.1136 0.6827 0.8417; neighbours 1 B at 1.39 Å, 1 Li at 1.93 Å, 1 Fe at 1.99 Å, 1 Mn at 2.31 Å
O ×2 at 0.6162 0.6757 0.3469; neighbours 1 B at 1.38 Å, 1 Li at 1.90 Å, 1 Mn at 2.04 Å, 1 Fe at 2.31 Å
O ×2 at 0.8586 0.3002 0.8957; neighbours 1 B at 1.37 Å, 2 Li at 1.92–2.02 Å, 1 Mn at 2.07 Å
Volume 118.6 Å³ per formula unit, formation energy −2736 kJ/mol

---

### Li4MnFe3B4O12
Space group P1 (No. 1), 24 atoms in the conventional cell
Cell: a = 5.081 Å, b = 5.161 Å, c = 10.637 Å, α = 76.48 °, β = 78.25 °, γ = 60.64 °
Li ×1 at 0.3955 0.5366 0.8371; neighbours 4 O at 1.89–2.01 Å
Li ×1 at 0.1102 0.9584 0.6576; neighbours 4 O at 1.90–2.02 Å
Li ×1 at 0.8927 0.0407 0.3412; neighbours 4 O at 1.91–2.01 Å
Li ×1 at 0.6052 0.4612 0.1632; neighbours 4 O at 1.91–2.00 Å
Mn ×1 at 0.7182 0.8694 0.8815; neighbours 5 O at 2.05–2.35 Å
Fe ×1 at 0.7854 0.6323 0.6196; neighbours 5 O at 1.97–2.28 Å
Fe ×1 at 0.2138 0.3658 0.3812; neighbours 5 O at 1.97–2.32 Å
Fe ×1 at 0.2803 0.1387 0.1203; neighbours 5 O at 1.97–2.33 Å
B ×1 at 0.0564 0.2079 0.8696; neighbours 3 O at 1.37–1.39 Å
B ×1 at 0.4443 0.2909 0.6266; neighbours 3 O at 1.36–1.39 Å
B ×1 at 0.5561 0.7083 0.3721; neighbours 3 O at 1.37–1.39 Å
B ×1 at 0.9419 0.7934 0.1313; neighbours 3 O at 1.36–1.39 Å
O ×1 at 0.7958 0.4692 0.8382; neighbours 1 B at 1.38 Å, 1 Li at 1.89 Å, 1 Mn at 2.05 Å, 1 Fe at 2.28 Å
O ×1 at 0.2862 0.2242 0.9139; neighbours 1 B at 1.39 Å, 1 Li at 1.91 Å, 1 Mn at 2.08 Å, 1 Fe at 2.13 Å
O ×1 at 0.0971 0.9363 0.8509; neighbours 1 B at 1.37 Å, 2 Li at 1.89–2.02 Å, 1 Mn at 2.07 Å
O ×1 at 0.7043 0.0235 0.6561; neighbours 1 B at 1.39 Å, 1 Li at 1.92 Å, 1 Fe at 1.97 Å, 1 Mn at 2.35 Å
O ×1 at 0.4152 0.5575 0.6443; neighbours 1 B at 1.36 Å, 2 Li at 1.90–2.01 Å, 1 Fe at 2.05 Å
O ×1 at 0.2056 0.2805 0.5871; neighbours 1 B at 1.39 Å, 1 Li at 1.90 Å, 2 Fe at 2.04–2.13 Å
O ×1 at 0.7954 0.7175 0.4120; neighbours 1 B at 1.39 Å, 1 Li at 1.91 Å, 2 Fe at 2.03–2.14 Å
O ×1 at 0.5840 0.4417 0.3547; neighbours 1 B at 1.37 Å, 2 Li at 1.91–2.00 Å, 1 Fe at 2.06 Å
O ×1 at 0.2964 0.9759 0.3433; neighbours 1 B at 1.39 Å, 1 Li at 1.91 Å, 2 Fe at 1.97–2.33 Å
O ×1 at 0.9141 0.0601 0.1482; neighbours 1 B at 1.36 Å, 2 Li at 1.91–2.01 Å, 1 Fe at 2.04 Å
O ×1 at 0.7032 0.7840 0.0911; neighbours 1 B at 1.39 Å, 1 Li at 1.92 Å, 1 Fe at 2.05 Å, 1 Mn at 2.16 Å
O ×1 at 0.2028 0.5262 0.1589; neighbours 1 B at 1.39 Å, 1 Li at 1.91 Å, 2 Fe at 1.97–2.32 Å
Volume 235.1 Å³ per formula unit, formation energy −5334 kJ/mol


Relaxed crystal structures (±0.7 kcal/mol per atom)

### Li3Mn2FeB3O9
Space group Pm (No. 6), 36 atoms in the conventional cell
Cell: a = 8.107 Å, b = 6.221 Å, c = 8.107 Å, β = 119.86 °
Li ×2 at 0.7171 0.7482 0.7001; neighbours 4 O at 1.93–1.98 Å
Li ×2 at 0.9842 0.7481 0.2841; neighbours 4 O at 1.92–1.96 Å
Li ×2 at 0.3000 0.2512 0.0158; neighbours 4 O at 1.93–1.97 Å
Mn ×1 at 0.6291 0.0000 0.9881; neighbours 5 O at 2.07–2.15 Å
Mn ×1 at 0.6266 0.5000 0.9883; neighbours 5 O at 2.06–2.15 Å
Mn ×1 at 0.3589 0.0000 0.3701; neighbours 5 O at 2.07–2.15 Å
Mn ×1 at 0.0112 0.0000 0.6407; neighbours 5 O at 2.07–2.15 Å
Fe ×1 at 0.3628 0.5000 0.3711; neighbours 5 O at 2.00–2.13 Å
Fe ×1 at 0.0084 0.5000 0.6375; neighbours 5 O at 2.01–2.13 Å
B ×1 at 0.9996 0.0000 0.9999; neighbours 3 O at 1.38 Å
B ×1 at 0.0034 0.5000 0.0027; neighbours 3 O at 1.38 Å
B ×2 at 0.6665 0.7466 0.3344; neighbours 3 O at 1.37 Å
B ×2 at 0.3318 0.7472 0.6647; neighbours 3 O at 1.38 Å
O ×1 at 0.8928 0.5000 0.8064; neighbours 1 B at 1.38 Å, 2 Li at 1.98 Å, 1 Fe at 2.01 Å
O ×1 at 0.8813 0.0000 0.8048; neighbours 1 B at 1.38 Å, 2 Li at 1.96 Å, 1 Mn at 2.07 Å
O ×2 at 0.8621 0.7458 0.4409; neighbours 1 B at 1.38 Å, 1 Li at 1.96 Å, 1 Fe at 2.10 Å, 1 Mn at 2.15 Å
O ×1 at 0.9225 0.0000 0.1183; neighbours 1 B at 1.38 Å, 2 Li at 1.96 Å, 1 Mn at 2.07 Å
O ×1 at 0.9187 0.5000 0.1137; neighbours 1 B at 1.38 Å, 2 Li at 1.96 Å, 1 Mn at 2.06 Å
O ×2 at 0.5598 0.7463 0.4235; neighbours 1 B at 1.38 Å, 1 Li at 1.95 Å, 1 Fe at 2.10 Å, 1 Mn at 2.15 Å
O ×2 at 0.5777 0.7505 0.1392; neighbours 1 B at 1.37 Å, 1 Li at 1.96 Å, 2 Mn at 2.14 Å
O ×2 at 0.5273 0.7491 0.7775; neighbours 1 B at 1.38 Å, 1 Li at 1.93 Å, 2 Mn at 2.15 Å
O ×1 at 0.1946 0.0000 0.0763; neighbours 1 B at 1.38 Å, 2 Li at 1.96 Å, 1 Mn at 2.07 Å
O ×1 at 0.1994 0.5000 0.0873; neighbours 1 B at 1.38 Å, 2 Li at 1.97 Å, 1 Fe at 2.00 Å
O ×2 at 0.2189 0.7468 0.7477; neighbours 1 B at 1.38 Å, 1 Li at 1.93 Å, 1 Fe at 2.13 Å, 1 Mn at 2.15 Å
O ×2 at 0.2501 0.2533 0.4695; neighbours 1 B at 1.38 Å, 1 Li at 1.92 Å, 1 Fe at 2.13 Å, 1 Mn at 2.15 Å
Volume 177.3 Å³ per formula unit, formation energy -999 kcal/mol

---

### Li6Mn5FeB6O18
Space group Cm (No. 8), 72 atoms in the conventional cell
Cell: a = 16.225 Å, b = 6.238 Å, c = 8.130 Å, β = 119.93 °
Li ×4 at 0.9917 0.7487 0.2833; neighbours 4 O at 1.92–1.97 Å
Li ×4 at 0.6500 0.2492 0.0154; neighbours 4 O at 1.92–1.96 Å
Li ×4 at 0.8583 0.7485 0.7000; neighbours 4 O at 1.93–1.98 Å
Mn ×2 at 0.6792 0.5000 0.3703; neighbours 5 O at 2.07–2.15 Å
Mn ×2 at 0.6809 0.0000 0.3727; neighbours 5 O at 2.06–2.15 Å
Mn ×2 at 0.5053 0.5000 0.6406; neighbours 5 O at 2.07–2.15 Å
Mn ×2 at 0.8143 0.0000 0.9886; neighbours 5 O at 2.07–2.15 Å
Mn ×2 at 0.8141 0.5000 0.9885; neighbours 5 O at 2.07–2.15 Å
Fe ×2 at 0.5040 0.0000 0.6381; neighbours 5 O at 2.01–2.14 Å
B ×4 at 0.8339 0.2523 0.3346; neighbours 3 O at 1.37 Å
B ×4 at 0.6657 0.2489 0.6662; neighbours 3 O at 1.38 Å
B ×2 at 0.9998 0.0000 1.0000; neighbours 3 O at 1.38 Å
B ×2 at 0.5017 0.0000 0.9997; neighbours 3 O at 1.38 Å
O ×2 at 0.9605 0.5000 0.1129; neighbours 1 B at 1.38 Å, 2 Li at 1.97 Å, 1 Mn at 2.07 Å
O ×2 at 0.9610 0.0000 0.1177; neighbours 1 B at 1.38 Å, 2 Li at 1.96 Å, 1 Mn at 2.07 Å
O ×4 at 0.7894 0.7496 0.1395; neighbours 1 B at 1.38 Å, 1 Li at 1.96 Å, 2 Mn at 2.14 Å
O ×2 at 0.5974 0.5000 0.0773; neighbours 1 B at 1.38 Å, 2 Li at 1.96 Å, 1 Mn at 2.07 Å
O ×2 at 0.5992 0.0000 0.0808; neighbours 1 B at 1.38 Å, 2 Li at 1.95 Å, 1 Mn at 2.06 Å
O ×4 at 0.9317 0.2542 0.4410; neighbours 1 B at 1.38 Å, 1 Li at 1.96 Å, 1 Fe at 2.10 Å, 1 Mn at 2.15 Å
O ×4 at 0.7807 0.7490 0.4235; neighbours 1 B at 1.37 Å, 1 Li at 1.95 Å, 2 Mn at 2.14 Å
O ×4 at 0.6245 0.2494 0.4713; neighbours 1 B at 1.38 Å, 1 Li at 1.92 Å, 2 Mn at 2.15 Å
O ×2 at 0.9448 0.5000 0.8038; neighbours 1 B at 1.39 Å, 2 Li at 1.98 Å, 1 Fe at 2.01 Å
O ×2 at 0.9409 0.0000 0.8053; neighbours 1 B at 1.38 Å, 2 Li at 1.96 Å, 1 Mn at 2.07 Å
O ×4 at 0.7635 0.2505 0.7781; neighbours 1 B at 1.38 Å, 1 Li at 1.93 Å, 2 Mn at 2.15 Å
O ×4 at 0.6094 0.2473 0.7489; neighbours 1 B at 1.38 Å, 1 Li at 1.92 Å, 1 Fe at 2.14 Å, 1 Mn at 2.15 Å
Volume 356.6 Å³ per formula unit, formation energy -2033 kcal/mol